Median bond lengths in relaxed crystals (computed, from a machine-learned potential)

| bond | neighbours | average length, median (Å) | average length, middle 80% (Å) | crystals | example |
| --- | --- | --- | --- | --- | --- |
| Ir–Cl | 6 | 2.34 | 2.27–2.36 | 13 | Rb3IrCl6O |

- Ru–S: neighbours 6, average length, median 2.35 Å, average length, middle 80% 2.34–2.42 Å, crystals 7, example NiRuS4

Co(II)–Br: neighbours 4; average length, median 2.40 Å; average length, middle 80% 2.40–2.40 Å; crystals 4; example K2CoBr4. Co(II)–Br: neighbours 6; average length, median 2.58 Å; average length, middle 80% 2.58–2.58 Å; crystals 5; example RbCoBr3.